## TbNiGa polymorphs (computed, machine-learned potential, ±7 meV/atom)

A) Pnma, 53.4 Å³ per formula unit, energy above the lowest 0 meV/atom; a = 6.834 Å, b = 4.271 Å, c = 7.321 Å
   Tb (0.020, 0.250, 0.693): 6 Ni at 2.82–3.37 Å, 6 Ga at 2.98–3.12 Å, 6 Tb at 3.52–4.27 Å
   Ga (0.171, 0.250, 0.076): 4 Ni at 2.51–2.62 Å, 6 Tb at 2.98–3.12 Å
   Ni (0.788, 0.250, 0.099): 4 Ga at 2.51–2.62 Å, 6 Tb at 2.82–3.37 Å
B) C2/m, 54.0 Å³ per formula unit, energy above the lowest 42 meV/atom; a = 9.722 Å, b = 4.177 Å, c = 6.837 Å, β = 129.0 °
   Tb (0.558, 0.000, 0.812): 6 Ni at 2.84–3.49 Å, 6 Ga at 3.01–3.16 Å, 6 Tb at 3.39–4.18 Å
   Ga (0.677, 0.500, 0.598): 3 Ni at 2.46–2.58 Å, 1 Ga at 2.79 Å, 6 Tb at 3.01–3.16 Å
   Ni (0.844, 0.000, 0.797): 3 Ga at 2.46–2.58 Å, 1 Ni at 2.51 Å, 6 Tb at 2.84–3.49 Å